# Mixtures of solids and their lowest-energy products at 0 K (computed)

UCl6 + 2 La = U + 2 LaCl3   -10.97 ± 0.18 eV
WSe2 + Pm2Se3: no products of lower energy found
ScN + Th: no products of lower energy found
PbS + Re: no products of lower energy found